## Crystal structures (calculated, machine-learned potential, ±0.05 eV per atom)

Ce4ZrCo25
Space group Cmmm (No. 65), 60 atoms in the conventional cell
Cell: a = 4.866 Å, b = 42.316 Å, c = 3.996 Å
Ce ×4 at 0.0000 0.0984 0.5000; neighbours 18 Co at 2.82–3.19 Å, 6 Ce at 4.00–4.92 Å
Ce ×4 at 0.5000 0.1995 0.5000; neighbours 18 Co at 2.82–3.17 Å, 8 Ce at 4.00–4.92 Å
Zr ×2 at 0.0000 0.5000 0.5000; neighbours 18 Co at 2.72–3.15 Å, 2 Zr at 4.00 Å
Co ×4 at 0.5000 0.0643 0.5000; neighbours 9 Co at 2.43–2.87 Å, 1 Zr at 2.72 Å, 2 Ce at 2.83 Å
Co ×4 at 0.0000 0.1658 0.5000; neighbours 9 Co at 2.45–2.85 Å, 3 Ce at 2.82–2.85 Å
Co ×4 at 0.5000 0.2669 0.5000; neighbours 9 Co at 2.45–2.85 Å, 3 Ce at 2.82–2.85 Å
Co ×4 at 0.0000 0.3679 0.5000; neighbours 9 Co at 2.45–2.87 Å, 3 Ce at 2.82–2.85 Å
Co ×4 at 0.5000 0.4683 0.5000; neighbours 9 Co at 2.41–2.80 Å, 2 Zr at 2.78 Å, 1 Ce at 2.82 Å
Co ×4 at 0.5000 0.0985 0.0000; neighbours 8 Co at 2.45 Å, 4 Ce at 3.15 Å
Co ×4 at 0.0000 0.1995 0.0000; neighbours 8 Co at 2.45 Å, 4 Ce at 3.15 Å
Co ×2 at 0.5000 0.5000 0.0000; neighbours 8 Co at 2.37–2.41 Å, 4 Zr at 3.15 Å
Co ×8 at 0.2571 0.0474 0.0000; neighbours 8 Co at 2.36–2.50 Å, 2 Zr at 3.07 Å, 2 Ce at 3.19 Å
Co ×8 at 0.7498 0.1490 0.0000; neighbours 8 Co at 2.43–2.46 Å, 4 Ce at 3.17 Å
Co ×4 at 0.2500 0.2500 0.0000; neighbours 8 Co at 2.43–2.46 Å, 4 Ce at 3.17 Å
Volume 411.3 Å³ per formula unit, formation energy -3.17 eV per formula unit

CdDy2Se4
Space group Fd-3m (No. 227), 56 atoms in the conventional cell, origin choice 2
Cell: a = 11.659 Å
Dy ×16 at 0.7500 0.2500 0.5000; neighbours 6 Se at 2.84 Å
Cd ×8 at 0.8750 0.3750 0.8750; neighbours 4 Se at 2.65 Å
Se ×32 at 0.7562 0.9938 0.9938; neighbours 1 Cd at 2.65 Å, 3 Dy at 2.84 Å
Volume 198.1 Å³ per formula unit, formation energy -12.26 eV per formula unit

As16S17
Space group P1 (No. 1), 33 atoms in the conventional cell
Cell: a = 6.768 Å, b = 6.890 Å, c = 18.411 Å, α = 98.67 °, β = 99.60 °, γ = 93.30 °
As ×1 at 0.8328 0.8287 0.0303; neighbours 2 S at 2.23 Å, 1 As at 2.56 Å
As ×1 at 0.9627 0.7937 0.2172; neighbours 2 S at 2.24 Å, 1 As at 2.57 Å
As ×1 at 0.3400 0.7995 0.5269; neighbours 2 S at 2.23 Å, 1 As at 2.58 Å
As ×1 at 0.5796 0.7528 0.1739; neighbours 2 S at 2.24 Å, 1 As at 2.57 Å
As ×1 at 0.4720 0.7831 0.7153; neighbours 2 S at 2.24 Å, 1 As at 2.57 Å
As ×1 at 0.0892 0.7374 0.6720; neighbours 2 S at 2.24 Å, 1 As at 2.57 Å
As ×1 at 0.7335 0.5115 0.4361; neighbours 1 S at 2.21 Å, 2 As at 2.52 Å
As ×1 at 0.8252 0.4690 0.0510; neighbours 2 S at 2.24 Å, 1 As at 2.56 Å
As ×1 at 0.1924 0.5555 0.9426; neighbours 2 S at 2.24 Å, 1 As at 2.53 Å
As ×1 at 0.3368 0.4427 0.5536; neighbours 2 S at 2.23 Å, 1 As at 2.58 Å
As ×1 at 0.9598 0.3309 0.3580; neighbours 2 S at 2.24–2.26 Å, 1 As at 2.53 Å
As ×1 at 0.4237 0.2373 0.2775; neighbours 3 S at 2.24 Å
As ×1 at 0.6558 0.1737 0.4658; neighbours 2 S at 2.25–2.28 Å, 1 As at 2.52 Å
As ×1 at 0.5084 0.2691 0.8371; neighbours 3 S at 2.23 Å
As ×1 at 0.9333 0.2143 0.7789; neighbours 3 S at 2.24 Å
As ×1 at 0.1816 0.2054 0.9693; neighbours 2 S at 2.24 Å, 1 As at 2.53 Å
S ×1 at 0.0523 0.9665 0.1322; neighbours 2 As at 2.23 Å
S ×1 at 0.5605 0.9168 0.0773; neighbours 2 As at 2.24 Å
S ×1 at 0.5617 0.9441 0.6270; neighbours 2 As at 2.23 Å
S ×1 at 0.0697 0.8934 0.5733; neighbours 2 As at 2.23 Å
S ×1 at 0.4764 0.5375 0.3478; neighbours 2 As at 2.21–2.24 Å
S ×1 at 0.0424 0.5068 0.1590; neighbours 2 As at 2.24 Å
S ×1 at 0.5464 0.4558 0.1010; neighbours 2 As at 2.24 Å
S ×1 at 0.4748 0.5740 0.8945; neighbours 2 As at 2.24 Å
S ×1 at 0.9527 0.5252 0.8403; neighbours 2 As at 2.25 Å
S ×1 at 0.5540 0.4914 0.6619; neighbours 2 As at 2.24 Å
S ×1 at 0.0556 0.4362 0.6019; neighbours 2 As at 2.23–2.25 Å
S ×1 at 0.7382 0.2245 0.2531; neighbours 2 As at 2.24–2.25 Å
S ×1 at 0.2377 0.1929 0.7466; neighbours 2 As at 2.24 Å
S ×1 at 0.9427 0.0845 0.4254; neighbours 2 As at 2.26–2.28 Å
S ×1 at 0.4099 0.0560 0.3685; neighbours 2 As at 2.25 Å
S ×1 at 0.4584 0.1038 0.9288; neighbours 2 As at 2.23 Å
S ×1 at 0.9375 0.0550 0.8769; neighbours 2 As at 2.24 Å
Volume 833.8 Å³ per formula unit, formation energy -4.81 eV per formula unit

ErPd2Cd
Space group Fm-3m (No. 225), 16 atoms in the conventional cell
Cell: a = 6.637 Å
Er ×4 at 0.0000 0.5000 0.0000; neighbours 8 Pd at 2.87 Å, 6 Cd at 3.32 Å, 12 Er at 4.69 Å
Cd ×4 at 0.0000 0.0000 0.0000; neighbours 8 Pd at 2.87 Å, 6 Er at 3.32 Å
Pd ×8 at 0.2500 0.7500 0.2500; neighbours 4 Cd at 2.87 Å, 4 Er at 2.87 Å, 6 Pd at 3.32 Å
Volume 73.1 Å³ per formula unit, formation energy -3.25 eV per formula unit

## Crystal structures (±0.05 eV/atom)

### Ca8Mn7CrO20
Space group P1 (No. 1), 144 atoms in the conventional cell
Cell: a = 10.801 Å, b = 10.973 Å, c = 14.976 Å, α = 89.65 °, β = 89.71 °, γ = 89.24 °
Ca: neighbours 7 to 11 O at 2.22–3.15 Å
Mn: neighbours 4 to 6 O at 1.81–2.26 Å
Cr: neighbours 4 to 6 O at 1.70–2.09 Å
O: neighbours 0 to 2 Mn at 1.81–2.26 Å, 2 to 4 Ca at 2.22–3.15 Å, 0 to 2 Cr at 1.70–2.09 Å
Volume 443.7 Å³ per formula unit, formation energy −2.559 eV/atom

### Li2TlPb
Space group Fm-3m (No. 225), 16 atoms in the conventional cell
Cell: a = 6.874 Å
Li ×8; neighbours 4 Pb at 2.98 Å, 4 Tl at 2.98 Å
Tl ×4; neighbours 8 Li at 2.98 Å, 6 Pb at 3.44 Å
Pb ×4; neighbours 8 Li at 2.98 Å, 6 Tl at 3.44 Å
Volume 81.2 Å³ per formula unit, formation energy −0.294 eV/atom

### MgMoW3Te4Se2S2
Space group P1 (No. 1), 13 atoms in the conventional cell
Cell: a = 3.354 Å, b = 3.354 Å, c = 38.986 Å, α = 89.22 °, β = 88.18 °, γ = 60.02 °
Mg ×1; neighbours 1 S at 2.71 Å, 1 Te at 3.10 Å
Te ×1; neighbours 3 W at 2.69 Å
Te ×1; neighbours 3 Mo at 2.69 Å
Te ×1; neighbours 3 Mo at 2.69 Å, 1 Mg at 3.10 Å
Te ×1; neighbours 3 W at 2.69 Å
Mo ×1; neighbours 6 Te at 2.69 Å, 6 Mo at 3.35 Å
W ×1; neighbours 6 Se at 2.54 Å
W ×1; neighbours 6 S at 2.45 Å
W ×1; neighbours 6 Te at 2.69 Å, 6 W at 3.35 Å
Se ×1; neighbours 3 W at 2.54 Å
Se ×1; neighbours 3 W at 2.54 Å
S ×1; neighbours 3 W at 2.45 Å
S ×1; neighbours 3 W at 2.45 Å, 1 Mg at 2.71 Å
Volume 379.7 Å³ per formula unit, formation energy −0.370 eV/atom